# Crystal structure (calculated, machine-learned potential, ±0.05 eV per atom)

Nd4Fe4Co12B3C
Space group P-6m2 (No. 187), 24 atoms in the conventional cell
Cell: a = 5.139 Å, c = 13.437 Å
Nd ×2 at 0.0000 0.0000 0.7489
Nd ×1 at 0.0000 0.0000 0.5000
Nd ×1 at 0.0000 0.0000 0.0000
Fe ×2 at 0.3333 0.6667 0.2504
Fe ×2 at 0.6667 0.3333 0.7474
Co ×6 at 0.0049 0.5024 0.6005
Co ×6 at 0.9997 0.4999 0.1056
B ×1 at 0.3333 0.6667 0.0000
B ×1 at 0.6667 0.3333 0.5000
B ×1 at 0.6667 0.3333 0.0000
C ×1 at 0.3333 0.6667 0.5000
Volume 307.3 Å³ per formula unit, formation energy -5.23 eV per formula unit